Mg14LSn in P-6m2 (No. 187): L = Mn, Fe, Cu and Zn (calculated, from a machine-learned potential, ±1.2 kcal/mol per atom)

compound  a (Å)  c (Å)   L–Mg distance (Å)  energy of formation (kcal/mol)
Mg14MnSn  6.309  10.195  3.09               0
Mg14FeSn  6.273  10.090  3.01               15
Mg14CuSn  6.276  10.129  3.02               -2
Mg14ZnSn  6.300  10.235  3.09               -8

Relaxed crystal structure (±0.03 eV per atom)

### Li4Mn3Sn5O16
Space group Cm (No. 8), 56 atoms in the conventional cell
Cell: a = 10.716 Å, b = 5.987 Å, c = 9.746 Å, β = 91.85 °
Li ×2 at 0.1622 0.5000 0.8966; neighbours 4 O at 1.98–2.08 Å
Li ×2 at 0.4822 0.5000 0.9851; neighbours 4 O at 1.79–2.20 Å
Li ×2 at 0.0005 0.0000 0.4943; neighbours 4 O at 1.78–1.99 Å
Li ×2 at 0.3309 0.0000 0.4027; neighbours 4 O at 1.97–2.10 Å
Mn ×2 at 0.3317 0.5000 0.2151; neighbours 6 O at 2.07–2.18 Å
Mn ×4 at 0.4155 0.2455 0.7116; neighbours 6 O at 1.94–2.23 Å
Sn ×2 at 0.1735 0.5000 0.4929; neighbours 6 O at 2.05–2.18 Å
Sn ×2 at 0.1698 0.0000 0.7168; neighbours 6 O at 2.05–2.09 Å
Sn ×2 at 0.3355 0.0000 0.9871; neighbours 6 O at 2.03–2.17 Å
Sn ×4 at 0.0865 0.7465 0.2136; neighbours 6 O at 2.00–2.09 Å
O ×2 at 0.0178 0.5000 0.3426; neighbours 3 Sn at 2.09–2.18 Å, 1 Li at 2.10 Å
O ×2 at 0.1597 0.5000 0.0998; neighbours 1 Li at 1.98 Å, 2 Sn at 2.02 Å, 1 Mn at 2.13 Å
O ×2 at 0.0069 0.0000 0.3120; neighbours 1 Li at 1.78 Å, 2 Sn at 2.00 Å, 1 Mn at 2.07 Å
O ×2 at 0.4967 0.5000 0.8021; neighbours 1 Li at 1.79 Å, 2 Mn at 1.95 Å, 1 Sn at 2.06 Å
O ×2 at 0.1642 0.0000 0.0968; neighbours 3 Sn at 2.09–2.15 Å, 1 Li at 2.20 Å
O ×2 at 0.3442 0.5000 0.6000; neighbours 1 Li at 1.99 Å, 2 Mn at 2.01 Å, 1 Sn at 2.08 Å
O ×2 at 0.3366 0.0000 0.6115; neighbours 2 Mn at 1.94 Å, 1 Li at 2.03 Å, 1 Sn at 2.09 Å
O ×2 at 0.4756 0.0000 0.8314; neighbours 2 Mn at 1.97 Å, 1 Li at 2.08 Å, 1 Sn at 2.17 Å
O ×4 at 0.0892 0.7549 0.5956; neighbours 1 Li at 1.99 Å, 2 Sn at 2.05 Å, 1 Mn at 2.21 Å
O ×4 at 0.2369 0.7296 0.3492; neighbours 1 Li at 1.97 Å, 2 Sn at 2.05–2.09 Å, 1 Mn at 2.17 Å
O ×4 at 0.2539 0.2252 0.8488; neighbours 1 Li at 1.98 Å, 2 Sn at 2.05–2.08 Å, 1 Mn at 2.23 Å
O ×4 at 0.4241 0.2502 0.0916; neighbours 1 Li at 1.94 Å, 2 Sn at 2.03–2.08 Å, 1 Mn at 2.18 Å
Volume 312.5 Å³ per formula unit, formation energy -58.16 eV per formula unit

MMn6Sn6 in P6/mmm (No. 191): M = Sm, Tb, Dy, Ho, Er and Tm (±5 kJ/mol per atom)

compound,a (Å),c (Å),volume per formula unit (Å³),energy of formation (kJ/mol)
SmMn6Sn6,5.510,8.998,236.6,-309
TbMn6Sn6,5.482,8.969,233.5,-306
DyMn6Sn6,5.475,8.966,232.7,-305
HoMn6Sn6,5.471,8.963,232.3,-305
ErMn6Sn6,5.466,8.954,231.7,-302
TmMn6Sn6,5.463,8.954,231.4,-297

Crystal structures of LiMnSnO4 (±7 meV/atom)

1) Imma, 79.3 Å³ per formula unit, relative energy 0 meV/atom
   Li: 4 O at 1.94–2.13 Å
   Mn: 6 O at 1.95–2.24 Å
   Sn: 6 O at 2.04–2.10 Å
   O: 1 Li at 1.94 Å, 2 Sn at 2.04 Å, 1 Mn at 2.24 Å
   O: 2 Mn at 1.95 Å, 1 Sn at 2.10 Å, 1 Li at 2.13 Å
2) P4_322, 76.6 Å³ per formula unit, relative energy 83 meV/atom
   Li: 6 O at 2.00–2.28 Å
   Mn: 6 O at 1.90–2.20 Å
   Sn: 4 O at 1.95–1.96 Å
   O: 1 Mn at 1.90 Å, 1 Sn at 1.95 Å, 2 Li at 2.00–2.28 Å
   O: 2 Mn at 1.95–2.20 Å, 1 Sn at 1.96 Å, 1 Li at 2.07 Å

Relaxed crystal structure (±0.03 eV per atom)

Li2Mn3SnO8
Space group Cm (No. 8), 28 atoms in the conventional cell
Cell: a = 9.954 Å, b = 5.979 Å, c = 5.972 Å, β = 125.10 °
Li ×2 at 0.8715 0.0000 0.0958
Li ×2 at 0.5055 0.0000 0.5029
Mn ×4 at 0.7459 0.2413 0.4988
Mn ×2 at 0.5077 0.0000 0.0211
Sn ×2 at 0.6205 0.5000 0.9051
O ×2 at 0.7300 0.0000 0.2148
O ×2 at 0.7490 0.0000 0.6993
O ×4 at 0.5145 0.2234 0.2395
O ×4 at 0.9873 0.7273 0.7515
O ×2 at 0.7576 0.5000 0.3044
O ×2 at 0.7626 0.5000 0.7769
Volume 145.4 Å³ per formula unit, formation energy -28.24 eV per formula unit

Crystal structures of Mn5SnO8 (±9 kJ/mol)

1) C222_1, 163.0 Å³ per formula unit, energy above the lowest 5.2 kJ/mol; a = 8.504 Å, b = 8.522 Å, c = 8.995 Å
   Mn (0.744, 0.000, 0.500): 4 O at 2.02–2.04 Å
   Mn (0.380, 0.373, 0.873): 6 O at 2.09–2.30 Å
   Mn (0.377, 0.870, 0.370): 6 O at 1.90–2.26 Å
   Sn (0.500, 0.237, 0.250): 4 O at 1.97–1.98 Å
   O (0.362, 0.627, 0.872): 1 Sn at 1.98 Å, 3 Mn at 2.03–2.30 Å
   O (0.370, 0.105, 0.381): 1 Sn at 1.97 Å, 3 Mn at 2.01–2.26 Å
   O (0.125, 0.853, 0.871): 4 Mn at 1.90–2.20 Å
   O (0.601, 0.873, 0.368): 4 Mn at 1.90–2.14 Å

2) C2, 163.2 Å³ per formula unit, energy above the lowest 0.0 kJ/mol; a = 8.484 Å, b = 8.556 Å, c = 6.127 Å, β = 132.8 °
   Mn (0.500, 0.740, 0.000): 4 O at 2.03 Å
   Mn (0.496, 0.123, 0.253): 6 O at 2.10–2.20 Å
   Mn (0.259, 0.879, 0.264): 6 O at 1.88–2.38 Å
   Sn (0.500, 0.514, 0.500): 4 O at 1.97 Å
   O (0.259, 0.146, 0.765): 1 Sn at 1.97 Å, 3 Mn at 2.00–2.20 Å
   O (0.478, 0.376, 0.738): 1 Sn at 1.98 Å, 3 Mn at 2.01–2.38 Å
   O (0.523, 0.875, 0.749): 4 Mn at 1.90–2.19 Å
   O (0.739, 0.099, 0.727): 4 Mn at 1.88–2.15 Å